CaB2O4 polymorphs (calculated, machine-learned potential, ±7 meV/atom)

A) Pccn, 71.7 Å³ per formula unit, energy above the lowest 0 meV/atom
   Ca: 8 O at 2.29–2.60 Å
   B: 3 to 4 O at 1.36–1.50 Å
   O: 1 to 2 B at 1.36–1.50 Å, 1 to 4 Ca at 2.29–2.60 Å

B) Pbcn, 76.2 Å³ per formula unit, energy above the lowest 26 meV/atom
   Ca: 8 O at 2.33–2.71 Å
   B: 3 O at 1.32–1.40 Å
   O: 1 to 2 B at 1.32–1.40 Å, 1 to 3 Ca at 2.33–2.71 Å

C) Pna2_1, 67.5 Å³ per formula unit, energy above the lowest 10 meV/atom
   Ca: 8 to 10 O at 2.25–3.06 Å
   B: 3 to 4 O at 1.34–1.55 Å
   O: 1 to 2 B at 1.34–1.55 Å, 2 to 3 Ca at 2.25–3.06 Å

---

CaB3O12 polymorphs

A) P2_1/c, 224.9 Å³ per formula unit, relative energy 73 meV/atom; a = 8.463 Å, b = 11.345 Å, c = 10.754 Å, β = 119.4 °
   Ca: 8 O at 2.23–2.79 Å
   B: 3 O at 1.27–1.51 Å
   O: 0 to 2 B at 1.27–1.51 Å, 0 to 2 Ca at 2.23–2.79 Å, 0 to 1 O at 1.20–1.32 Å

B) P-1, 234.4 Å³ per formula unit, relative energy 0 meV/atom; a = 9.486 Å, b = 9.904 Å, c = 10.088 Å, α = 90.0 °, β = 90.0 °, γ = 81.7 °
   Ca: 8 O at 2.40–2.57 Å
   B: 3 to 4 O at 1.35–1.51 Å
   O: 0 to 2 B at 1.35–1.51 Å, 0 to 2 Ca at 2.40–2.57 Å, 0 to 1 O at 1.20–1.55 Å

---

CaB3O6 polymorphs (±6 kJ/mol)

a) P2_1/c, 98.5 Å³ per formula unit, relative energy 3.2 kJ/mol
   Ca: 8 O at 2.38–2.53 Å
   B: 3 to 4 O at 1.36–1.49 Å
   O: 1 to 2 B at 1.36–1.49 Å, 1 to 2 Ca at 2.38–2.53 Å
b) Pna2_1, 102.2 Å³ per formula unit, relative energy 0.0 kJ/mol
   Ca: 8 O at 2.31–2.93 Å
   B: 3 to 4 O at 1.37–1.49 Å
   O: 1 to 2 B at 1.37–1.49 Å, 1 to 2 Ca at 2.31–2.93 Å

---

CaBi2O4 polymorphs (±7 meV/atom)

A) P2_1/c, 114.0 Å³ per formula unit, relative energy 60 meV/atom
   Ca: 6 O at 2.26–2.46 Å
   Bi: 5 O at 2.06–2.82 Å
   O: 2 to 4 Bi at 2.06–2.82 Å, 1 to 2 Ca at 2.26–2.46 Å
B) P1, 109.6 Å³ per formula unit, relative energy 107 meV/atom
   Ca: 5 to 6 O at 2.27–2.51 Å
   Bi: 5 to 6 O at 2.03–2.92 Å
   O: 1 to 4 Bi at 2.03–2.92 Å, 0 to 2 Ca at 2.27–2.51 Å
C) C2/c, 119.5 Å³ per formula unit, relative energy 0 meV/atom
   Ca: 7 O at 2.31–2.72 Å
   Bi: 4 O at 2.01–2.42 Å
   O: 1 to 3 Bi at 2.01–2.42 Å, 0 to 3 Ca at 2.31–2.72 Å
D) P1, 120.9 Å³ per formula unit, relative energy 108 meV/atom
   Ca: 4 to 6 O at 2.25–2.52 Å
   Bi: 3 to 6 O at 2.02–2.89 Å
   O: 1 to 3 Bi at 2.02–2.89 Å, 0 to 2 Ca at 2.25–2.52 Å

---

CaBi2O5 polymorphs (±5 kJ/mol)

1) Pbca, 120.3 Å³ per formula unit, relative energy 0.0 kJ/mol; a = 5.615 Å, b = 16.392 Å, c = 10.457 Å
   Ca (0.504, 0.590, 0.855): 6 O at 2.25–2.43 Å
   Bi (0.054, 0.438, 0.877): 6 O at 2.01–2.19 Å
   Bi (0.975, 0.740, 0.353): 5 O at 2.13–2.49 Å
   O (0.914, 0.328, 0.811): 3 Bi at 2.09–2.49 Å
   O (0.149, 0.944, 0.456): 2 Bi at 2.09–2.16 Å, 1 Ca at 2.33 Å
   O (0.247, 0.815, 0.267): 2 Bi at 2.16 Å, 2 Ca at 2.31–2.43 Å
   O (0.779, 0.493, 0.771): 2 Bi at 2.10–2.19 Å, 2 Ca at 2.38–2.42 Å
   O (0.326, 0.123, 0.457): 2 Bi at 2.01–2.48 Å, 1 Ca at 2.25 Å

2) P2_1/c, 143.2 Å³ per formula unit, relative energy 86.6 kJ/mol; a = 5.839 Å, b = 12.037 Å, c = 8.637 Å, β = 109.3 °
   Ca (0.041, 0.908, 0.173): 6 O at 2.27–2.45 Å
   Bi (0.631, 0.632, 0.958): 5 O at 1.97–2.74 Å
   Bi (0.542, 0.094, 0.152): 6 O at 2.14–2.67 Å
   O (0.323, 0.043, 0.339): 3 Bi at 2.00–2.74 Å, 1 Ca at 2.42 Å
   O (0.771, 0.949, 0.310): 2 Bi at 1.99–2.34 Å, 1 Ca at 2.32 Å
   O (0.694, 0.199, 0.634): 2 Bi at 1.97–2.67 Å, 1 Ca at 2.27 Å
   O (0.277, 0.523, 0.516): 2 Bi at 2.14–2.23 Å, 2 Ca at 2.38–2.45 Å
   O (0.214, 0.282, 0.496): 2 Bi at 2.00–2.45 Å, 1 Ca at 2.28 Å

3) Cmc2_1, 136.0 Å³ per formula unit, relative energy 52.2 kJ/mol; a = 4.250 Å, b = 11.241 Å, c = 11.384 Å
   Ca (0.000, 0.309, 0.745): 6 O at 2.25–2.69 Å
   Bi (0.500, 0.144, 0.562): 6 O at 2.04–2.18 Å
   Bi (0.000, 0.374, 0.439): 6 O at 2.19–2.68 Å
   O (0.000, 0.277, 0.224): 2 Bi at 2.04–2.68 Å, 2 Ca at 2.35 Å
   O (0.500, 0.313, 0.066): 3 Bi at 2.18–2.55 Å, 1 Ca at 2.46 Å
   O (0.000, 0.199, 0.955): 3 Bi at 2.15–2.29 Å, 1 Ca at 2.69 Å
   O (0.000, 0.463, 0.610): 2 Bi at 2.10–2.19 Å, 1 Ca at 2.32 Å
   O (0.500, 0.066, 0.399): 2 Bi at 2.06–2.20 Å, 1 Ca at 2.25 Å

4) Pmmn, 125.2 Å³ per formula unit, relative energy 182.8 kJ/mol; a = 3.966 Å, b = 12.388 Å, c = 5.094 Å; origin choice 2
   Ca (0.750, 0.250, 0.239): 8 O at 2.49–2.64 Å
   Bi (0.250, 0.408, 0.793): 5 O at 2.02–2.59 Å
   O (0.750, 0.750, 0.056): 2 Bi at 2.11 Å, 2 Ca at 2.49 Å
   O (0.750, 0.412, 0.948): 3 Bi at 2.13–2.59 Å, 1 Ca at 2.49 Å
   O (0.250, 0.128, 0.407): 1 Bi at 2.02 Å, 2 Ca at 2.64 Å

---

CaBi4O8 polymorphs (±7 meV/atom)

A) P1, 203.1 Å³ per formula unit, energy above the lowest 26 meV/atom
   Ca: 7 O at 2.29–2.61 Å
   Bi: 5 to 7 O at 2.07–2.89 Å
   O: 3 to 4 Bi at 2.07–2.89 Å, 0 to 2 Ca at 2.29–2.61 Å

B) P1, 225.8 Å³ per formula unit, energy above the lowest 76 meV/atom
   Ca: 6 O at 2.27–2.68 Å
   Bi: 4 to 6 O at 2.03–2.92 Å
   O: 2 to 3 Bi at 2.03–2.92 Å, 0 to 1 Ca at 2.27–2.68 Å

C) Cm, 205.4 Å³ per formula unit, energy above the lowest 0 meV/atom
   Ca: 7 O at 2.36–2.55 Å
   Bi: 5 to 7 O at 2.03–2.87 Å
   O: 2 to 5 Bi at 2.03–2.87 Å, 0 to 2 Ca at 2.36–2.55 Å